# Crystal structures (calculated, ±1.2 kcal/mol per atom)

Na2Ba6Ru2As2O17
Space group P6_3/mmc (No. 194), 58 atoms in the conventional cell
Cell: a = 5.808 Å, c = 29.504 Å
Ba ×4 at 0.6667 0.3333 0.0925
Ba ×4 at 0.3333 0.6667 0.1795
Ba ×2 at 0.0000 0.0000 0.5000
Ba ×2 at 0.0000 0.0000 0.7500
Na ×4 at 0.0000 0.0000 0.8764
As ×4 at 0.6667 0.3333 0.5521
Ru ×4 at 0.6667 0.3333 0.2041
O ×12 at 0.1765 0.8235 0.6700
O ×6 at 0.5128 0.4872 0.2500
O ×12 at 0.8231 0.1769 0.9271
O ×4 at 0.6667 0.3333 0.4954
Volume 430.9 Å³ per formula unit, formation energy -1582 kcal/mol

Ca2BN2Cl
Space group Pnma (No. 62), 24 atoms in the conventional cell
Cell: a = 11.597 Å, b = 3.884 Å, c = 8.973 Å
Ca ×4 at 0.0894 0.2500 0.3906
Ca ×4 at 0.3302 0.7500 0.4513
B ×4 at 0.6650 0.7500 0.8180
N ×4 at 0.2129 0.7500 0.8169
N ×4 at 0.6218 0.7500 0.9575
Cl ×4 at 0.5608 0.7500 0.3475
Volume 101.0 Å³ per formula unit, formation energy -235 kcal/mol

MgSc2S4
Space group Pnma (No. 62), 28 atoms in the conventional cell
Cell: a = 12.023 Å, b = 3.618 Å, c = 12.478 Å
Mg ×4 at 0.6220 0.7500 0.0708
Sc ×4 at 0.6112 0.2500 0.4237
Sc ×4 at 0.6464 0.2500 0.7985
S ×4 at 0.5232 0.7500 0.8841
S ×4 at 0.5305 0.2500 0.6198
S ×4 at 0.7178 0.2500 0.2445
S ×4 at 0.7506 0.7500 0.4815
Volume 135.7 Å³ per formula unit, formation energy -327 kcal/mol

C2H10B2ClNO3
Space group P-1 (No. 2), 38 atoms in the conventional cell
Cell: a = 5.374 Å, b = 8.468 Å, c = 9.022 Å, α = 117.22 °, β = 96.64 °, γ = 93.20 °
B ×2 at 0.8832 0.6638 0.5903
B ×2 at 0.8241 0.4666 0.5999
H ×2 at 0.2029 0.0849 0.5695
H ×2 at 0.5637 0.5334 0.7465
H ×2 at 0.0400 0.7245 0.2210
H ×2 at 0.9980 0.7116 0.0166
H ×2 at 0.2467 0.3846 0.9201
H ×2 at 0.4019 0.9463 0.6163
H ×2 at 0.6663 0.8099 0.7504
H ×2 at 0.4906 0.1831 0.7090
H ×2 at 0.0647 0.0002 0.7734
H ×2 at 0.3333 0.1053 0.9047
C ×2 at 0.3354 0.0766 0.6654
C ×2 at 0.9049 0.7242 0.1216
N ×2 at 0.7950 0.8955 0.1901
Cl ×2 at 0.3735 0.7569 0.8685
O ×2 at 0.9571 0.3254 0.5145
O ×2 at 0.7888 0.8204 0.6822
O ×2 at 0.3418 0.5664 0.3124
Volume 179.9 Å³ per formula unit, formation energy -365 kcal/mol

Tm2Fe15Ga2
Space group P6_3/mmc (No. 194), 38 atoms in the conventional cell
Cell: a = 8.442 Å, c = 8.362 Å
Tm ×2 at 0.0000 0.0000 0.7500
Tm ×2 at 0.3333 0.6667 0.2500
Ga ×4 at 0.3333 0.6667 0.9012
Fe ×6 at 0.5000 0.5000 0.0000
Fe ×12 at 0.3299 0.3595 0.7500
Fe ×12 at 0.1651 0.8349 0.0137
Volume 258.0 Å³ per formula unit, formation energy -18 kcal/mol

Li4Co2Fe3Sb3O16
Space group Cm (No. 8), 56 atoms in the conventional cell
Cell: a = 10.443 Å, b = 6.007 Å, c = 9.674 Å, β = 90.71 °
Li ×2 at 0.8347 0.5000 0.1270
Li ×2 at 0.5162 0.5000 0.0099
Li ×2 at 0.5049 0.5000 0.4947
Li ×2 at 0.6737 0.0000 0.5991
Fe ×2 at 0.6695 0.5000 0.7813
Fe ×4 at 0.5804 0.7540 0.2853
Co ×2 at 0.8243 0.5000 0.4851
Co ×2 at 0.6537 0.0000 0.0218
Sb ×4 at 0.9164 0.2528 0.7849
Sb ×2 at 0.8266 0.0000 0.2845
O ×4 at 0.9142 0.2330 0.3989
O ×2 at 0.9869 0.5000 0.6703
O ×2 at 0.8389 0.5000 0.8983
O ×2 at 0.9962 0.0000 0.6794
O ×2 at 0.9912 0.0000 0.1866
O ×4 at 0.7622 0.2708 0.6717
O ×2 at 0.8472 0.0000 0.8965
O ×2 at 0.6549 0.5000 0.3951
O ×4 at 0.7410 0.7767 0.1642
O ×2 at 0.6686 0.0000 0.3982
O ×4 at 0.5756 0.7368 0.8931
O ×2 at 0.5149 0.0000 0.1679
Volume 303.4 Å³ per formula unit, formation energy -1127 kcal/mol

Li2Cd
Space group P1 (No. 1), 12 atoms in the conventional cell
Cell: a = 4.699 Å, b = 7.341 Å, c = 7.413 Å, α = 66.12 °, β = 71.76 °, γ = 71.43 °
Li ×1 at 0.3930 0.8542 0.6102
Li ×1 at 0.4509 0.1425 0.2048
Li ×1 at 0.9511 0.6231 0.7256
Li ×1 at 0.7870 0.1192 0.5564
Li ×1 at 0.6951 0.8859 0.9744
Li ×1 at 0.1920 0.3952 0.4704
Li ×1 at 0.6361 0.6209 0.3568
Li ×1 at 0.8882 0.3629 0.1100
Cd ×1 at 0.1395 0.1096 0.8621
Cd ×1 at 0.0326 0.8810 0.3034
Cd ×1 at 0.5445 0.3777 0.7838
Cd ×1 at 0.2901 0.6276 0.0421
Volume 54.1 Å³ per formula unit, formation energy -12 kcal/mol

Hf6Co16Si7
Space group Fm-3m (No. 225), 116 atoms in the conventional cell
Cell: a = 11.315 Å
Hf ×24 at 0.2957 0.0000 0.0000
Co ×32 at 0.8805 0.8805 0.1195
Co ×32 at 0.3285 0.6715 0.3285
Si ×24 at 0.2500 0.0000 0.2500
Si ×4 at 0.0000 0.0000 0.0000
Volume 362.2 Å³ per formula unit, formation energy -453 kcal/mol